Relaxed crystal structure (calculated, ±3 kJ/mol per atom)

### Li4P2O7
Space group P-1 (No. 2), 26 atoms in the conventional cell
Cell: a = 5.462 Å, b = 5.716 Å, c = 9.802 Å, α = 103.82 °, β = 98.20 °, γ = 98.36 °
Li ×2 at 0.1958 0.9042 0.1898; neighbours 3 O at 1.82–1.85 Å
Li ×2 at 0.5965 0.3163 0.4258; neighbours 3 O at 1.91–2.08 Å
Li ×2 at 0.7037 0.7614 0.3055; neighbours 4 O at 1.91–2.03 Å
Li ×2 at 0.6955 0.6848 0.0011; neighbours 4 O at 1.94–2.08 Å
P ×2 at 0.8323 0.2874 0.1325; neighbours 4 O at 1.50–1.62 Å
P ×2 at 0.0306 0.2206 0.4242; neighbours 3 O at 1.54–1.90 Å
O ×2 at 0.0398 0.3604 0.2666; neighbours 2 P at 1.54–1.90 Å
O ×2 at 0.6491 0.4650 0.1345; neighbours 1 P at 1.52 Å, 3 Li at 2.03–2.08 Å
O ×2 at 0.5384 0.0251 0.2437; neighbours 1 O at 1.48 Å, 3 Li at 1.85–2.08 Å
O ×2 at 0.9466 0.2431 0.0002; neighbours 1 P at 1.50 Å, 2 Li at 1.85–1.94 Å
O ×2 at 0.6734 0.0197 0.1231; neighbours 1 O at 1.48 Å, 1 P at 1.62 Å, 1 Li at 2.03 Å
O ×2 at 0.3018 0.3294 0.5100; neighbours 1 P at 1.55 Å, 3 Li at 1.91–2.00 Å
O ×2 at 0.0338 0.9557 0.3418; neighbours 1 P at 1.54 Å, 2 Li at 1.82–1.91 Å
Volume 144.5 Å³ per formula unit, formation energy -2655 kJ/mol

Li2ZP4O12 in Pnma (No. 62): Z = V, Mn, Fe, Co and Ni (±0.03 eV per atom)

compound,a (Å),b (Å),c (Å),Z–O distance (Å),formation energy from the elements (eV per formula unit)
Li2VP4O12,9.324,9.201,10.000,2.07,-47.91
Li2MnP4O12,9.370,9.260,10.026,2.08,-48.06
Li2FeP4O12,9.303,9.241,9.977,2.00,-46.54
Li2CoP4O12,9.278,9.174,9.970,2.01,-46.07
Li2NiP4O12,9.225,9.118,9.946,2.00,-45.90